# Mixtures of solids and their lowest-energy products at 0 K (computed)

3 MoO2 + 4 Bi2O3 → 2 Bi + 3 Bi2MoO6
Formation energies (kJ/mol): MoO2 -588.01; Bi2O3 -571.55; Bi 0.00; Bi2MoO6 -1415.19.
ΔE = 2×(0.00) + 3×(-1415.19) − 3×(-588.01) − 4×(-571.55) ≈ -195 ± 60 kJ/mol

Rh2O3 + 3 Pb → 2 Rh + 3 PbO
Formation energies (kJ/mol): Rh2O3 -413.4; Pb 0.0; Rh 0.0; PbO -217.4.
ΔE = 2×(0.0) + 3×(-217.4) − 1×(-413.4) − 3×(0.0) ≈ -239 ± 15 kJ/mol

4 CoF3 + 3 Mn → Co + 3 CoF2 + 3 MnF2
Formation energies (kJ/mol): CoF3 -787.5; Mn 0.0; Co 0.0; CoF2 -673.1; MnF2 -865.2.
ΔE = 1×(0.0) + 3×(-673.1) + 3×(-865.2) − 4×(-787.5) − 3×(0.0) ≈ -1465 ± 40 kJ/mol

IrF3 + Ce → Ir + CeF3
Formation energies (kJ/mol): IrF3 -544; Ce 0; Ir 0; CeF3 -1710.
ΔE = 1×(0) + 1×(-1710) − 1×(-544) − 1×(0) = -1166 ± 10 kJ/mol

---

# Crystal structures of Mo8O23 (±5 kcal/mol)

A) P2/c, 433.9 Å³ per formula unit, energy above the lowest 0.0 kcal/mol; a = 13.342 Å, b = 8.039 Å, c = 16.840 Å, β = 106.1 °
   Mo: 6 O at 1.69–2.35 Å
   O: 2 to 3 Mo at 1.69–2.35 Å
B) P2/c, 436.4 Å³ per formula unit, energy above the lowest 0.1 kcal/mol; a = 13.361 Å, b = 4.029 Å, c = 16.890 Å, β = 106.3 °
   Mo: 6 O at 1.70–2.33 Å
   O: 2 to 3 Mo at 1.70–2.33 Å

---

# Mixtures of solids and their lowest-energy products at 0 K

MoO2 + ReO2: no products of lower energy found

MnSe + Ga2Se3 -> MnGa2Se4
Formation energies (kJ/mol): MnSe -185; Ga2Se3 -358; MnGa2Se4 -561.
ΔE = 1×(-561) − 1×(-185) − 1×(-358) = -18 ± 20 kJ/mol

Hg2Cl2 + TmCl3: no products of lower energy found

CaBr2 + SiBr4: no products of lower energy found

NaCl + K -> Na + KCl
Formation energies (kJ/mol): NaCl -413; K 0; Na 0; KCl -437.
ΔE = 1×(0) + 1×(-437) − 1×(-413) − 1×(0) = -24 ± 6 kJ/mol

Sm2S3 + 3 Ba -> 2 Sm + 3 BaS
Formation energies (kJ/mol): Sm2S3 -1152.1; Ba 0.0; Sm 0.0; BaS -473.4.
ΔE = 2×(0.0) + 3×(-473.4) − 1×(-1152.1) − 3×(0.0) ≈ -268 ± 30 kJ/mol

AcCl3 + AgCl: no products of lower energy found

TbN + Ge3N4: no products of lower energy found

CeBr3 + SnBr2: no products of lower energy found

PbTe + Mg -> Pb + MgTe
Formation energies (kJ/mol): PbTe -67.3; Mg 0.0; Pb 0.0; MgTe -207.5.
ΔE = 1×(0.0) + 1×(-207.5) − 1×(-67.3) − 1×(0.0) ≈ -140 ± 11 kJ/mol

---

# Reactions of solids, 0 K

MoO2 + As2O5 -> MoAs2O7   -14 ± 4 kcal/mol
2 Sb2S3 + Cs2S -> Cs2Sb4S7   -44 ± 7 kcal/mol
2 EuI2 + RbI -> RbEu2I5   -4 ± 1.3 kcal/mol
2 ThSe2 + SrSe -> SrTh2Se5   -3 ± 6 kcal/mol
3 CsCl + 2 RuCl3 -> Cs3Ru2Cl9   -34 ± 2 kcal/mol
9 TiO2 + SnO2 -> Ti9SnO20   10 ± 11 kcal/mol
SiS2 + Ce2S3 -> Ce2SiS5   -9 ± 4 kcal/mol
3 In2O3 + 4 BaO -> Ba4In6O13   -17 ± 9 kcal/mol

---

2 MoO3 + HfO2 -> HfMo2O8   -0.05 ± 0.18 eV
4 CrO3 + Na2O -> Na2Cr4O13   -3.76 ± 0.3 eV
MgS + ZnS -> MgZnS2   0.15 ± 0.09 eV

---

2 MoO3 + Bi2O3 = Bi2Mo2O9   -73 ± 20 kJ/mol
CsBr + TlBr3 = CsTlBr4   -49 ± 4 kJ/mol
4 Li2O + B2O3 = Li8B2O7   -227 ± 30 kJ/mol
2 AuF3 + MgF2 = MgAu2F8   -41 ± 8 kJ/mol
Cs2S + 7 Ag2S = 2 CsAg7S4   -158 ± 50 kJ/mol
Sb2S3 + 4 Nd2S3 = Nd8Sb2S15   1 ± 60 kJ/mol